Crystal structures (calculated, from a machine-learned potential, ±0.05 eV per atom)

### TbNiSb
Space group F-43m (No. 216), 12 atoms in the conventional cell
Cell: a = 6.306 Å
Tb ×4; neighbours 4 Ni at 2.73 Å, 6 Sb at 3.15 Å, 12 Tb at 4.46 Å
Ni ×4; neighbours 4 Sb at 2.73 Å, 4 Tb at 2.73 Å
Sb ×4; neighbours 4 Ni at 2.73 Å, 6 Tb at 3.15 Å
Volume 62.7 Å³ per formula unit, formation energy -3.06 eV per formula unit

### Ni2SbTe
Space group P-6m2 (No. 187), 4 atoms in the conventional cell
Cell: a = 3.958 Å, c = 5.195 Å
Ni ×2; neighbours 2 Ni at 2.56–2.63 Å, 3 Sb at 2.62 Å, 3 Te at 2.64 Å
Sb ×1; neighbours 6 Ni at 2.62 Å
Te ×1; neighbours 6 Ni at 2.64 Å
Volume 70.5 Å³ per formula unit, formation energy -1.23 eV per formula unit

### Ni6SbTe2
Space group I4mm (No. 107), 18 atoms in the conventional cell
Cell: a = 3.783 Å, c = 19.118 Å
Ni ×4; neighbours 2 Te at 2.48 Å, 6 Ni at 2.59–2.67 Å, 2 Sb at 2.61 Å
Ni ×4; neighbours 2 Te at 2.57 Å, 2 Sb at 2.59 Å, 8 Ni at 2.61–2.67 Å
Ni ×2; neighbours 8 Ni at 2.59–2.61 Å, 4 Sb at 2.68 Å
Ni ×2; neighbours 5 Te at 2.50–2.68 Å, 4 Ni at 2.66 Å
Sb ×2; neighbours 12 Ni at 2.59–2.68 Å
Te ×2; neighbours 5 Ni at 2.48–2.50 Å
Te ×2; neighbours 8 Ni at 2.57–2.68 Å
Volume 136.8 Å³ per formula unit, formation energy -2.32 eV per formula unit

### TiNiSb
Space group F-43m (No. 216), 12 atoms in the conventional cell
Cell: a = 5.903 Å
Ti ×4; neighbours 4 Ni at 2.56 Å, 6 Sb at 2.95 Å
Ni ×4; neighbours 4 Sb at 2.56 Å, 4 Ti at 2.56 Å
Sb ×4; neighbours 4 Ni at 2.56 Å, 6 Ti at 2.95 Å
Volume 51.4 Å³ per formula unit, formation energy -1.73 eV per formula unit

### TiNiSb
Space group F-43m (No. 216), 12 atoms in the conventional cell
Cell: a = 6.131 Å
Ti ×4; neighbours 4 Ni at 2.65 Å, 4 Sb at 2.65 Å
Ni ×4; neighbours 4 Ti at 2.65 Å, 6 Sb at 3.07 Å
Sb ×4; neighbours 4 Ti at 2.65 Å, 6 Ni at 3.07 Å
Volume 57.6 Å³ per formula unit, formation energy -0.20 eV per formula unit

### TiNi2Sb
Space group Fm-3m (No. 225), 16 atoms in the conventional cell
Cell: a = 6.074 Å
Ti ×4; neighbours 8 Ni at 2.63 Å, 6 Sb at 3.04 Å
Ni ×8; neighbours 4 Ti at 2.63 Å, 4 Sb at 2.63 Å, 6 Ni at 3.04 Å
Sb ×4; neighbours 8 Ni at 2.63 Å, 6 Ti at 3.04 Å
Volume 56.0 Å³ per formula unit, formation energy -1.72 eV per formula unit

### Tm5Ni2Sb
Space group I4/mcm (No. 140), 32 atoms in the conventional cell
Cell: a = 7.546 Å, c = 12.869 Å
Tm ×4; neighbours 4 Ni at 2.95 Å, 2 Sb at 3.22 Å, 8 Tm at 3.35 Å
Tm ×16; neighbours 3 Ni at 2.81–2.87 Å, 2 Sb at 3.19 Å, 11 Tm at 3.34–4.03 Å
Ni ×8; neighbours 8 Tm at 2.81–2.95 Å, 1 Ni at 2.81 Å
Sb ×4; neighbours 10 Tm at 3.19–3.22 Å
Volume 183.2 Å³ per formula unit, formation energy -4.83 eV per formula unit

### TmNiSb
Space group F-43m (No. 216), 12 atoms in the conventional cell
Cell: a = 6.236 Å
Tm ×4; neighbours 4 Ni at 2.70 Å, 6 Sb at 3.12 Å, 12 Tm at 4.41 Å
Ni ×4; neighbours 4 Tm at 2.70 Å, 4 Sb at 2.70 Å
Sb ×4; neighbours 4 Ni at 2.70 Å, 6 Tm at 3.12 Å
Volume 60.6 Å³ per formula unit, formation energy -3.07 eV per formula unit

Crystal structures (±1.2 kcal/mol per atom)

VNiSb
Space group F-43m (No. 216), 12 atoms in the conventional cell
Cell: a = 5.861 Å
V ×4 at 0.5000 0.5000 0.5000; neighbours 4 Ni at 2.54 Å, 6 Sb at 2.93 Å
Ni ×4 at 0.7500 0.2500 0.2500; neighbours 4 Sb at 2.54 Å, 4 V at 2.54 Å
Sb ×4 at 0.0000 0.0000 0.0000; neighbours 4 Ni at 2.54 Å, 6 V at 2.93 Å
Volume 50.3 Å³ per formula unit, formation energy -12 kcal/mol

---

YbNiSb
Space group F-43m (No. 216), 12 atoms in the conventional cell
Cell: a = 6.238 Å
Yb ×4 at 0.7500 0.2500 0.2500; neighbours 4 Ni at 2.70 Å, 6 Sb at 3.12 Å, 12 Yb at 4.41 Å
Ni ×4 at 0.0000 0.5000 0.5000; neighbours 4 Yb at 2.70 Å, 4 Sb at 2.70 Å
Sb ×4 at 0.2500 0.2500 0.2500; neighbours 4 Ni at 2.70 Å, 6 Yb at 3.12 Å
Volume 60.7 Å³ per formula unit, formation energy -55 kcal/mol

---

Yb2NiSb2
Space group R3m (No. 160), 15 atoms in the conventional cell
Cell: a = 4.380 Å, c = 21.615 Å
Yb ×3 at 0.0000 0.0000 0.0068; neighbours 3 Ni at 2.75 Å, 6 Sb at 3.01–3.17 Å, 12 Yb at 4.19–4.62 Å
Yb ×3 at 0.3333 0.6667 0.1612; neighbours 1 Ni at 2.78 Å, 6 Sb at 3.05–3.20 Å, 12 Yb at 4.19–4.62 Å
Ni ×3 at 0.3333 0.6667 0.2897; neighbours 4 Sb at 2.66–2.72 Å, 4 Yb at 2.75–2.78 Å
Sb ×3 at 0.0000 0.0000 0.2520; neighbours 3 Ni at 2.66 Å, 6 Yb at 3.17–3.20 Å
Sb ×3 at 0.6667 0.3333 0.0820; neighbours 1 Ni at 2.72 Å, 6 Yb at 3.01–3.05 Å
Volume 119.7 Å³ per formula unit, formation energy -101 kcal/mol

---

Ni3ZnSb2
Space group P-3m1 (No. 164), 6 atoms in the conventional cell
Cell: a = 4.108 Å, c = 6.300 Å
Zn ×1 at 0.0000 0.0000 0.5000; neighbours 6 Ni at 2.48 Å, 6 Sb at 3.02 Å
Ni ×1 at 0.0000 0.0000 0.0000; neighbours 6 Sb at 2.69 Å
Ni ×2 at 0.3333 0.6667 0.3860; neighbours 3 Zn at 2.48 Å, 4 Sb at 2.59–2.64 Å, 3 Ni at 2.77 Å
Sb ×2 at 0.3333 0.6667 0.7972; neighbours 7 Ni at 2.59–2.69 Å, 3 Zn at 3.02 Å
Volume 92.1 Å³ per formula unit, formation energy -15 kcal/mol

---

Zr5NiSb3
Space group P6_3/mcm (No. 193), 18 atoms in the conventional cell
Cell: a = 8.528 Å, c = 5.761 Å
Zr ×6 at 0.7416 0.7416 0.7500; neighbours 2 Ni at 2.63 Å, 5 Sb at 2.92–3.08 Å, 10 Zr at 3.52–3.82 Å
Zr ×4 at 0.6667 0.3333 0.0000; neighbours 8 Zr at 2.88–3.52 Å, 6 Sb at 3.01 Å
Ni ×2 at 0.0000 0.0000 0.0000; neighbours 6 Zr at 2.63 Å, 2 Ni at 2.88 Å
Sb ×6 at 0.3876 0.3876 0.7500; neighbours 9 Zr at 2.92–3.08 Å
Volume 181.4 Å³ per formula unit, formation energy -176 kcal/mol

---

ZrNi2Sb
Space group Fm-3m (No. 225), 16 atoms in the conventional cell
Cell: a = 6.247 Å
Zr ×4 at 0.0000 0.0000 0.5000; neighbours 8 Ni at 2.71 Å, 6 Sb at 3.12 Å
Ni ×8 at 0.2500 0.2500 0.2500; neighbours 4 Sb at 2.71 Å, 4 Zr at 2.71 Å
Sb ×4 at 0.5000 0.5000 0.0000; neighbours 8 Ni at 2.71 Å, 6 Zr at 3.12 Å
Volume 61.0 Å³ per formula unit, formation energy -47 kcal/mol

---

Zr3NiSb7
Space group Pnma (No. 62), 44 atoms in the conventional cell
Cell: a = 17.427 Å, b = 3.948 Å, c = 14.197 Å
Zr ×4 at 0.8706 0.7500 0.4723; neighbours 9 Sb at 2.93–3.32 Å, 1 Ni at 3.29 Å, 3 Zr at 3.95–4.02 Å
Zr ×4 at 0.8923 0.7500 0.9085; neighbours 9 Sb at 2.94–3.66 Å, 1 Ni at 3.21 Å, 3 Zr at 3.95–4.08 Å
Zr ×4 at 0.3464 0.7500 0.3096; neighbours 9 Sb at 2.95–3.10 Å, 4 Zr at 3.95–4.08 Å
Ni ×4 at 0.4367 0.7500 0.8107; neighbours 6 Sb at 2.57–2.71 Å, 2 Zr at 3.21–3.29 Å
Sb ×4 at 0.5211 0.7500 0.2973; neighbours 2 Ni at 2.61 Å, 3 Zr at 2.94–3.05 Å, 5 Sb at 3.14–3.28 Å
Sb ×4 at 0.5375 0.7500 0.0771; neighbours 2 Ni at 2.58 Å, 3 Zr at 2.95–2.99 Å, 5 Sb at 3.14–3.30 Å
Sb ×4 at 0.5705 0.7500 0.5599; neighbours 5 Zr at 2.99–3.14 Å, 2 Sb at 3.25 Å
Sb ×4 at 0.5916 0.7500 0.8251; neighbours 1 Ni at 2.71 Å, 4 Zr at 2.95 Å, 4 Sb at 3.28–3.30 Å
Sb ×4 at 0.7282 0.7500 0.3532; neighbours 4 Zr at 2.99–3.10 Å, 4 Sb at 3.11 Å
Sb ×4 at 0.7477 0.7500 0.0201; neighbours 4 Zr at 2.93–2.98 Å, 4 Sb at 3.11 Å
Sb ×4 at 0.7895 0.7500 0.6839; neighbours 1 Ni at 2.57 Å, 4 Zr at 3.08–3.66 Å, 4 Sb at 3.12 Å
Volume 244.2 Å³ per formula unit, formation energy -157 kcal/mol

---

ScNi3
Space group P6_3/mmc (No. 194), 8 atoms in the conventional cell
Cell: a = 5.294 Å, c = 4.205 Å
Sc ×2 at 0.6667 0.3333 0.2500; neighbours 12 Ni at 2.65 Å, 8 Sc at 3.71–4.21 Å
Ni ×6 at 0.3127 0.1564 0.7500; neighbours 8 Ni at 2.48–2.81 Å, 4 Sc at 2.65 Å
Volume 51.0 Å³ per formula unit, formation energy -36 kcal/mol